## Relaxed crystal structures (computed, machine-learned potential, ±0.05 eV per atom)

Ba4PrMn3O12
Space group R-3m (No. 166), 60 atoms in the conventional cell
Cell: a = 5.774 Å, c = 28.498 Å
Ba ×6 at 0.6667 0.3333 0.6157; neighbours 12 O at 2.80–3.14 Å
Ba ×6 at 0.6667 0.3333 0.4645; neighbours 12 O at 2.89–3.04 Å
Pr ×3 at 0.3333 0.6667 0.6667; neighbours 6 O at 2.17 Å
Mn ×6 at 0.0000 0.0000 0.5870; neighbours 6 O at 1.86–1.95 Å, 1 Mn at 2.48 Å
Mn ×3 at 0.0000 0.0000 0.5000; neighbours 6 O at 1.90 Å, 2 Mn at 2.48 Å
O ×18 at 0.2949 0.1475 0.5421; neighbours 2 Mn at 1.90–1.95 Å, 4 Ba at 2.80–2.90 Å
O ×18 at 0.8432 0.1568 0.3776; neighbours 1 Mn at 1.86 Å, 1 Pr at 2.17 Å, 4 Ba at 2.89–3.14 Å
Volume 274.3 Å³ per formula unit, formation energy -55.04 eV per formula unit
Same arrangement of atoms: Ba4TbRu3O12, Ba4ZrRu3O12, Ba4NdMn3O12, Ba4CeMn3O12

Li5Mn8B8O24
Space group P1 (No. 1), 45 atoms in the conventional cell
Cell: a = 5.186 Å, b = 8.976 Å, c = 10.098 Å, α = 89.57 °, β = 87.65 °, γ = 89.20 °
Li ×1 at 0.0725 0.0820 0.3606; neighbours 4 O at 1.91–2.22 Å
Li ×1 at 0.9264 0.9345 0.6528; neighbours 4 O at 1.90–2.30 Å
Li ×1 at 0.4274 0.4191 0.1035; neighbours 4 O at 1.91–2.06 Å
Li ×1 at 0.5586 0.5865 0.3352; neighbours 4 O at 1.83–2.01 Å
Li ×1 at 0.6156 0.5751 0.8433; neighbours 4 O at 1.88–2.04 Å
Mn ×1 at 0.0872 0.7461 0.3781; neighbours 5 O at 1.91–1.99 Å
Mn ×1 at 0.1197 0.4062 0.8718; neighbours 5 O at 2.03–2.27 Å
Mn ×1 at 0.4300 0.0911 0.1289; neighbours 5 O at 2.01–2.19 Å
Mn ×1 at 0.4362 0.7381 0.6190; neighbours 5 O at 1.98–2.22 Å
Mn ×1 at 0.5615 0.2552 0.3816; neighbours 5 O at 2.02–2.17 Å
Mn ×1 at 0.5365 0.9163 0.8702; neighbours 5 O at 1.92–2.07 Å
Mn ×1 at 0.9158 0.5978 0.1188; neighbours 5 O at 2.03–2.32 Å
Mn ×1 at 0.9135 0.2745 0.6224; neighbours 5 O at 1.89–2.08 Å
B ×1 at 0.0704 0.4312 0.3816; neighbours 3 O at 1.34–1.40 Å
B ×1 at 0.0678 0.7456 0.8622; neighbours 3 O at 1.34–1.42 Å
B ×1 at 0.3938 0.7545 0.1276; neighbours 3 O at 1.35–1.40 Å
B ×1 at 0.4156 0.0852 0.6283; neighbours 3 O at 1.35–1.42 Å
B ×1 at 0.5896 0.9150 0.3797; neighbours 3 O at 1.36–1.41 Å
B ×1 at 0.6213 0.2538 0.8743; neighbours 3 O at 1.36–1.39 Å
B ×1 at 0.9276 0.2645 0.1439; neighbours 3 O at 1.34–1.39 Å
B ×1 at 0.9412 0.5793 0.6238; neighbours 3 O at 1.34–1.42 Å
O ×1 at 0.0619 0.1429 0.1798; neighbours 1 B at 1.34 Å, 1 Li at 1.91 Å, 1 Mn at 2.01 Å
O ×1 at 0.0567 0.7082 0.5670; neighbours 1 B at 1.42 Å, 2 Mn at 1.94–2.08 Å, 1 Li at 2.30 Å
O ×1 at 0.0527 0.3853 0.0834; neighbours 1 B at 1.39 Å, 1 Li at 1.99 Å, 2 Mn at 2.06–2.16 Å
O ×1 at 0.0984 0.4580 0.6524; neighbours 1 B at 1.39 Å, 2 Mn at 1.95–2.27 Å
O ×1 at 0.1488 0.7686 0.1912; neighbours 1 B at 1.40 Å, 2 Mn at 1.91–2.12 Å
O ×1 at 0.1598 0.0902 0.6104; neighbours 1 B at 1.35 Å, 1 Li at 1.90 Å, 1 Mn at 2.08 Å
O ×1 at 0.3272 0.4361 0.3657; neighbours 1 B at 1.34 Å, 1 Li at 1.83 Å, 1 Mn at 2.02 Å
O ×1 at 0.3389 0.7384 0.8353; neighbours 1 B at 1.42 Å, 2 Mn at 1.95–2.22 Å, 1 Li at 2.04 Å
O ×1 at 0.4491 0.0360 0.3403; neighbours 1 B at 1.37 Å, 1 Li at 1.99 Å, 2 Mn at 2.11–2.19 Å
O ×1 at 0.5106 0.1227 0.9175; neighbours 1 B at 1.38 Å, 2 Mn at 1.92–2.18 Å
O ×1 at 0.4589 0.7810 0.4081; neighbours 1 B at 1.41 Å, 1 Li at 1.95 Å, 2 Mn at 1.99–2.16 Å
O ×1 at 0.5032 0.3867 0.9034; neighbours 1 B at 1.36 Å, 2 Li at 1.88–2.06 Å, 1 Mn at 2.03 Å
O ×1 at 0.5270 0.6245 0.1402; neighbours 1 B at 1.35 Å, 2 Li at 1.96–2.01 Å, 1 Mn at 2.03 Å
O ×1 at 0.5765 0.1985 0.5873; neighbours 1 B at 1.38 Å, 2 Mn at 1.93–2.14 Å
O ×1 at 0.4887 0.8750 0.0561; neighbours 1 B at 1.38 Å, 2 Mn at 1.92–2.09 Å
O ×1 at 0.5360 0.9565 0.6817; neighbours 1 B at 1.42 Å, 2 Mn at 1.94–2.14 Å, 1 Li at 2.04 Å
O ×1 at 0.6626 0.2761 0.1721; neighbours 1 B at 1.39 Å, 1 Li at 1.91 Å, 2 Mn at 2.12–2.17 Å
O ×1 at 0.6881 0.5765 0.6540; neighbours 1 B at 1.34 Å, 1 Li at 1.93 Å, 1 Mn at 1.98 Å
O ×1 at 0.8479 0.9186 0.3973; neighbours 1 B at 1.36 Å, 1 Li at 1.91 Å, 1 Mn at 1.98 Å
O ×1 at 0.8615 0.2503 0.8075; neighbours 1 B at 1.39 Å, 2 Mn at 1.89–2.08 Å
O ×1 at 0.9171 0.5530 0.3451; neighbours 1 B at 1.40 Å, 1 Li at 1.89 Å, 2 Mn at 1.99–2.32 Å
O ×1 at 0.9585 0.6169 0.9127; neighbours 1 B at 1.38 Å, 1 Li at 1.98 Å, 2 Mn at 2.09 Å
O ×1 at 0.9444 0.3049 0.4328; neighbours 1 B at 1.40 Å, 2 Mn at 1.93–2.13 Å, 1 Li at 2.22 Å
O ×1 at 0.9241 0.8661 0.8338; neighbours 1 B at 1.34 Å, 1 Li at 1.92 Å, 1 Mn at 2.07 Å
Volume 469.6 Å³ per formula unit, formation energy -108.13 eV per formula unit

TbAgAl3
Space group I-4m2 (No. 119), 10 atoms in the conventional cell
Cell: a = 4.158 Å, c = 11.217 Å
Tb ×2 at 0.0000 0.0000 0.0000; neighbours 12 Al at 3.19–3.49 Å, 4 Ag at 3.49 Å, 4 Tb at 4.16 Å
Al ×2 at 0.0000 0.5000 0.2500; neighbours 4 Al at 2.61 Å, 4 Ag at 2.94 Å, 4 Tb at 3.49 Å
Al ×4 at 0.5000 0.5000 0.1100; neighbours 3 Al at 2.47–2.61 Å, 2 Ag at 2.61 Å, 4 Tb at 3.19 Å
Ag ×2 at 0.5000 0.0000 0.2500; neighbours 8 Al at 2.61–2.94 Å, 4 Tb at 3.49 Å
Volume 97.0 Å³ per formula unit, formation energy -1.85 eV per formula unit
Same arrangement of atoms: CePtGa3, YbCuGa3, CeAgGa3, CeCuAl3

Sr7Nb6O21
Space group R-3 (No. 148), 102 atoms in the conventional cell
Cell: a = 5.649 Å, c = 48.230 Å
Sr ×6 at 0.6667 0.3333 0.1811; neighbours 12 O at 2.55–3.28 Å
Sr ×6 at 0.6667 0.3333 0.1005; neighbours 12 O at 2.55–3.07 Å
Sr ×6 at 0.3333 0.6667 0.0503; neighbours 12 O at 2.65–2.95 Å
Sr ×3 at 0.0000 0.0000 0.0000; neighbours 12 O at 2.79–2.82 Å
Nb ×6 at 0.6667 0.3333 0.2604; neighbours 6 O at 1.95–2.03 Å
Nb ×6 at 0.3333 0.6667 0.1239; neighbours 6 O at 1.85–2.18 Å
Nb ×6 at 0.0000 0.0000 0.3095; neighbours 6 O at 1.99–2.01 Å
O ×18 at 0.1286 0.7903 0.0937; neighbours 2 Nb at 1.95–2.18 Å, 4 Sr at 2.62–3.28 Å
O ×18 at 0.4395 0.0002 0.1406; neighbours 1 Nb at 1.85 Å, 4 Sr at 2.55–3.22 Å
O ×18 at 0.8083 0.1477 0.2861; neighbours 2 Nb at 2.01–2.03 Å, 4 Sr at 2.70–3.06 Å
O ×9 at 0.6667 0.8333 0.3333; neighbours 2 Nb at 1.99 Å, 4 Sr at 2.82–2.92 Å
Volume 444.4 Å³ per formula unit, formation energy -108.61 eV per formula unit


## Crystal structures of BaMgPrMn2O5 (±7 meV/atom)

1) P4mm, 175.4 Å³ per formula unit, energy above the lowest 75 meV/atom; a = 3.961 Å, c = 11.181 Å
   Ba: 8 O at 2.81–3.50 Å
   Pr: 8 O at 2.28–2.92 Å
   Mg: 4 O at 2.19 Å
   Mn: 4 to 5 O at 1.98–2.11 Å
   O: 1 to 2 Mn at 1.98–2.11 Å, 0 to 2 Mg at 2.19 Å, 0 to 2 Pr at 2.28–2.92 Å, 0 to 4 Ba at 2.81–3.50 Å

2) Cm, 155.6 Å³ per formula unit, energy above the lowest 0 meV/atom; a = 18.794 Å, b = 4.193 Å, c = 3.949 Å, β = 90.2 °
   Ba: 6 O at 2.66–3.00 Å
   Pr: 8 O at 2.30–2.92 Å
   Mg: 3 O at 1.96–2.11 Å
   Mn: 4 to 5 O at 1.98–2.16 Å
   O: 0 to 2 Mg at 1.96–2.11 Å, 1 to 2 Mn at 1.98–2.16 Å, 0 to 2 Pr at 2.30–2.92 Å, 0 to 2 Ba at 2.66–3.00 Å


## Relaxed crystal structures (±0.03 eV/atom)

Ba4PrRu3O12
Space group C2/m (No. 12), 40 atoms in the conventional cell
Cell: a = 10.130 Å, b = 5.857 Å, c = 10.420 Å, β = 110.68 °
Ba ×4 at 0.7784 0.5000 0.3501; neighbours 12 O at 2.76–3.29 Å
Ba ×4 at 0.8692 0.0000 0.1080; neighbours 12 O at 2.77–3.39 Å
Pr ×2 at 0.0000 0.0000 0.5000; neighbours 6 O at 2.19 Å
Ru ×4 at 0.0772 0.5000 0.2568; neighbours 6 O at 1.94–2.02 Å, 1 Ru at 2.51 Å
Ru ×2 at 0.5000 0.0000 0.0000; neighbours 6 O at 2.00 Å, 2 Ru at 2.51 Å
O ×4 at 0.6199 0.0000 0.8831; neighbours 2 Ru at 2.00 Å, 4 Ba at 2.77–2.95 Å
O ×8 at 0.1190 0.2677 0.1327; neighbours 2 Ru at 2.01 Å, 4 Ba at 2.76–3.00 Å
O ×4 at 0.2296 0.0000 0.6136; neighbours 1 Ru at 1.95 Å, 1 Pr at 2.21 Å, 4 Ba at 2.96–3.39 Å
O ×8 at 0.0254 0.2612 0.3597; neighbours 1 Ru at 1.94 Å, 1 Pr at 2.19 Å, 4 Ba at 2.84–3.29 Å
Volume 289.2 Å³ per formula unit, formation energy -2.321 eV/atom

Ba2PrRuO6
Space group Fm-3m (No. 225), 40 atoms in the conventional cell
Cell: a = 8.449 Å
Ba ×8 at 0.7500 0.7500 0.2500; neighbours 12 O at 2.99 Å
Pr ×4 at 0.0000 0.0000 0.0000; neighbours 6 O at 2.27 Å
Ru ×4 at 0.5000 0.0000 0.0000; neighbours 6 O at 1.95 Å
O ×24 at 0.0000 0.5000 0.2308; neighbours 1 Ru at 1.95 Å, 1 Pr at 2.27 Å, 4 Ba at 2.99 Å
Volume 150.8 Å³ per formula unit, formation energy -2.651 eV/atom
Same arrangement of atoms: Cs2CuSmCl6, Cs2LiLaBr6, Cs2TlBiF6, Sr2NbSbO6

Ba2PrSbO6
Space group R-3 (No. 148), 30 atoms in the conventional cell
Cell: a = 6.056 Å, c = 14.697 Å
Ba ×6 at 0.0000 0.0000 0.2509; neighbours 12 O at 2.79–3.28 Å
Pr ×3 at 0.3333 0.6667 0.6667; neighbours 6 O at 2.31 Å
Sb ×3 at 0.0000 0.0000 0.5000; neighbours 6 O at 1.99 Å
O ×18 at 0.8870 0.1933 0.4223; neighbours 1 Sb at 1.99 Å, 1 Pr at 2.31 Å, 4 Ba at 2.79–3.28 Å
Volume 155.6 Å³ per formula unit, formation energy -2.969 eV/atom
Same arrangement of atoms: Ba2LaIrO6, ZnLa2TiO6, Sr2CoRuO6, La2CrTiO6

Ba2PrSbO6
Space group Fm-3m (No. 225), 40 atoms in the conventional cell
Cell: a = 8.550 Å
Ba ×8 at 0.7500 0.7500 0.2500; neighbours 12 O at 3.03 Å
Pr ×4 at 0.5000 0.0000 0.0000; neighbours 6 O at 2.30 Å
Sb ×4 at 0.0000 0.0000 0.0000; neighbours 6 O at 1.98 Å
O ×24 at 0.0000 0.2685 0.5000; neighbours 1 Sb at 1.98 Å, 1 Pr at 2.30 Å, 4 Ba at 3.03 Å
Volume 156.3 Å³ per formula unit, formation energy -2.965 eV/atom
Same arrangement of atoms: Cs2RbInBr6, Sr2CuBiO6, TiSn2NbO6, Sr2YNbO6